# Relaxed crystal structures (calculated, from a machine-learned potential, ±3 kJ/mol per atom)

NbVO4
Space group Cmm2 (No. 35), 12 atoms in the conventional cell
Cell: a = 6.460 Å, b = 6.630 Å, c = 3.076 Å
Nb ×2 at 0.5000 0.0000 0.0466; neighbours 6 O at 1.90–2.13 Å
V ×2 at 0.0000 0.0000 0.4941; neighbours 6 O at 1.98–2.04 Å
O ×4 at 0.2002 0.0000 0.9831; neighbours 1 Nb at 1.95 Å, 2 V at 1.98–2.04 Å
O ×4 at 0.5000 0.8037 0.4966; neighbours 2 Nb at 1.90–2.13 Å, 1 V at 2.01 Å
Volume 65.9 Å³ per formula unit, formation energy -1577 kJ/mol

Li2Ti2V5O12
Space group P2_1 (No. 4), 42 atoms in the conventional cell
Cell: a = 4.997 Å, b = 8.821 Å, c = 9.619 Å, β = 101.91 °
Li ×2 at 0.2433 0.5823 0.0025; neighbours 6 O at 1.99–2.21 Å
Li ×2 at 0.4918 0.5854 0.7626; neighbours 6 O at 1.97–2.28 Å
Ti ×2 at 0.7723 0.7589 0.0120; neighbours 6 O at 1.86–2.19 Å, 3 V at 2.89 Å
Ti ×2 at 0.2391 0.7486 0.4930; neighbours 6 O at 1.94–2.06 Å, 2 V at 2.81–2.87 Å
V ×2 at 0.7479 0.9230 0.5063; neighbours 6 O at 1.97–2.06 Å, 2 V at 2.80 Å, 1 Ti at 2.87 Å
V ×2 at 0.2512 0.9317 0.9873; neighbours 6 O at 1.92–2.10 Å, 1 V at 2.80 Å, 2 Ti at 2.89 Å
V ×2 at 0.0070 0.7471 0.7588; neighbours 6 O at 1.90–2.13 Å, 1 V at 2.80 Å
V ×2 at 0.4914 0.7410 0.2464; neighbours 6 O at 1.99–2.08 Å, 1 Ti at 2.90 Å
V ×2 at 0.7549 0.5671 0.4974; neighbours 6 O at 2.03–2.06 Å, 2 V at 2.80 Å, 1 Ti at 2.81 Å
O ×2 at 0.8807 0.9048 0.8870; neighbours 1 Ti at 1.91 Å, 2 V at 1.92–2.04 Å, 1 Li at 2.06 Å
O ×2 at 0.1217 0.8980 0.6204; neighbours 1 Ti at 1.97 Å, 3 V at 1.97–2.05 Å
O ×2 at 0.1317 0.7633 0.1135; neighbours 1 Ti at 1.86 Å, 2 V at 1.99–2.08 Å, 1 Li at 2.06 Å
O ×2 at 0.6024 0.9035 0.1217; neighbours 1 Ti at 1.96 Å, 2 V at 1.97–2.02 Å, 2 Li at 2.06–2.21 Å
O ×2 at 0.3793 0.9048 0.3795; neighbours 1 Ti at 1.97 Å, 3 V at 1.99–2.08 Å, 1 Li at 2.28 Å
O ×2 at 0.8627 0.7484 0.3883; neighbours 1 Ti at 1.94 Å, 3 V at 2.04–2.06 Å
O ×2 at 0.8584 0.6037 0.8842; neighbours 1 Ti at 1.95 Å, 2 Li at 1.97–2.03 Å, 2 V at 1.99–2.10 Å
O ×2 at 0.3612 0.7527 0.8787; neighbours 2 V at 1.90–2.03 Å, 2 Li at 2.04–2.08 Å, 1 Ti at 2.19 Å
O ×2 at 0.6318 0.7401 0.6124; neighbours 3 V at 2.05–2.10 Å, 1 Ti at 2.06 Å, 1 Li at 2.20 Å
O ×2 at 0.1369 0.5898 0.6183; neighbours 1 Ti at 1.98 Å, 1 Li at 2.01 Å, 3 V at 2.03–2.13 Å
O ×2 at 0.3717 0.5892 0.3786; neighbours 1 Ti at 1.98 Å, 3 V at 2.00–2.03 Å
O ×2 at 0.6247 0.5988 0.1154; neighbours 2 V at 1.95–1.99 Å, 1 Ti at 1.96 Å, 1 Li at 1.99 Å
Volume 207.4 Å³ per formula unit, formation energy -5374 kJ/mol

Li2MgMn3O8
Space group R-3m (No. 166), 42 atoms in the conventional cell
Cell: a = 5.701 Å, c = 14.465 Å
Li ×6 at 0.0000 0.0000 0.1165; neighbours 4 O at 1.90–2.12 Å
Mg ×3 at 0.3333 0.6667 0.1667; neighbours 6 O at 2.04 Å
Mn ×9 at 0.0000 0.5000 0.0000; neighbours 6 O at 1.89–1.94 Å
O ×6 at 0.0000 0.0000 0.2628; neighbours 3 Mn at 1.94 Å, 1 Li at 2.12 Å
O ×18 at 0.1809 0.8191 0.0719; neighbours 2 Mn at 1.89 Å, 1 Li at 1.90 Å, 1 Mg at 2.04 Å
Volume 135.7 Å³ per formula unit, formation energy -2990 kJ/mol
Same arrangement of atoms: Li2Fe3SbO8, Cu2NiTi3S8, Li2Fe3TiO8, Cu2NiMn3O8

---

# Relaxed crystal structure

### LiVP4O12
Space group P2_1 (No. 4), 36 atoms in the conventional cell
Cell: a = 6.760 Å, b = 8.500 Å, c = 7.068 Å, β = 97.92 °
Li ×2 at 0.7048 0.2066 0.3356; neighbours 4 O at 1.82–2.12 Å
V ×2 at 0.7360 0.9395 0.7512; neighbours 6 O at 1.95–2.10 Å
P ×2 at 0.0485 0.3920 0.6046; neighbours 4 O at 1.45–1.62 Å
P ×2 at 0.9287 0.5921 0.9335; neighbours 4 O at 1.48–1.58 Å
P ×2 at 0.5791 0.7310 0.3854; neighbours 4 O at 1.48–1.59 Å
P ×2 at 0.5806 0.3848 0.9642; neighbours 4 O at 1.46–1.60 Å
O ×2 at 0.9931 0.9611 0.1969; neighbours 2 P at 1.58 Å
O ×2 at 0.0573 0.5792 0.1235; neighbours 1 P at 1.50 Å, 1 V at 1.95 Å
O ×2 at 0.8256 0.0066 0.4897; neighbours 1 P at 1.51 Å, 1 V at 2.10 Å, 1 Li at 2.12 Å
O ×2 at 0.9090 0.7467 0.8354; neighbours 1 P at 1.48 Å, 1 V at 2.05 Å
O ×2 at 0.7988 0.7481 0.3326; neighbours 2 P at 1.59–1.62 Å
O ×2 at 0.8628 0.3354 0.4981; neighbours 1 P at 1.45 Å, 1 Li at 1.82 Å
O ×2 at 0.7097 0.5411 0.9631; neighbours 2 P at 1.58 Å
O ×2 at 0.6862 0.2574 0.0748; neighbours 1 P at 1.46 Å, 1 Li at 1.88 Å
O ×2 at 0.5740 0.7700 0.5919; neighbours 1 P at 1.50 Å, 1 V at 2.05 Å, 1 Li at 2.09 Å
O ×2 at 0.4495 0.8576 0.2624; neighbours 2 P at 1.57–1.60 Å
O ×2 at 0.6229 0.9249 0.9923; neighbours 1 P at 1.49 Å, 1 V at 1.97 Å
O ×2 at 0.5028 0.5725 0.3269; neighbours 1 P at 1.48 Å, 1 V at 1.99 Å
Volume 201.1 Å³ per formula unit, formation energy -4294 kJ/mol